Relaxed crystal structures (computed, ±0.03 eV per atom)

### Yb2TiO5
Space group Cc (No. 9), 32 atoms in the conventional cell
Cell: a = 11.472 Å, b = 5.221 Å, c = 7.462 Å, β = 114.69 °
Yb ×4 at 0.6399 0.0006 0.7526; neighbours 6 O at 2.13–2.47 Å
Yb ×4 at 0.8632 0.4929 0.7469; neighbours 6 O at 2.13–2.45 Å
Ti ×4 at 0.9994 0.0127 0.5180; neighbours 6 O at 1.88–2.27 Å
O ×4 at 0.5721 0.1788 0.9570; neighbours 1 Ti at 1.95 Å, 3 Yb at 2.19–2.45 Å
O ×4 at 0.6705 0.3584 0.6403; neighbours 1 Ti at 1.96 Å, 2 Yb at 2.13 Å
O ×4 at 0.8301 0.8555 0.8544; neighbours 1 Ti at 1.94 Å, 2 Yb at 2.13–2.15 Å
O ×4 at 0.9276 0.6842 0.5420; neighbours 1 Ti at 1.94 Å, 3 Yb at 2.20–2.47 Å
O ×4 at 0.5017 0.6749 0.7447; neighbours 2 Ti at 1.88–2.27 Å, 2 Yb at 2.30 Å
Volume 101.5 Å³ per formula unit, formation energy -28.12 eV per formula unit

### Yb2TiO5
Space group Cmcm (No. 63), 32 atoms in the conventional cell
Cell: a = 4.011 Å, b = 10.792 Å, c = 10.289 Å
Yb ×8 at 0.5000 0.3567 0.9298; neighbours 6 O at 2.14–2.33 Å
Ti ×4 at 0.5000 0.3288 0.2500; neighbours 6 O at 1.85–2.09 Å
O ×8 at 0.5000 0.4494 0.3775; neighbours 1 Ti at 1.85 Å, 2 Yb at 2.16–2.22 Å
O ×8 at 0.0000 0.2914 0.9088; neighbours 1 Ti at 2.09 Å, 3 Yb at 2.14–2.30 Å
O ×4 at 0.5000 0.2255 0.7500; neighbours 2 Ti at 2.09 Å, 2 Yb at 2.33 Å
Volume 111.4 Å³ per formula unit, formation energy -28.08 eV per formula unit

### YbTiO3
Space group Pm-3m (No. 221), 5 atoms in the conventional cell
Cell: a = 3.844 Å
Yb ×1 at 0.5000 0.5000 0.5000; neighbours 12 O at 2.72 Å
Ti ×1 at 0.0000 0.0000 0.0000; neighbours 6 O at 1.92 Å
O ×3 at 0.0000 0.0000 0.5000; neighbours 2 Ti at 1.92 Å, 4 Yb at 2.72 Å
Volume 56.8 Å³ per formula unit, formation energy -16.85 eV per formula unit

### ZnTi4O8
Space group Cm (No. 8), 26 atoms in the conventional cell
Cell: a = 14.362 Å, b = 2.923 Å, c = 9.507 Å, β = 129.74 °
Ti ×2 at 0.8719 0.5000 0.5723; neighbours 6 O at 1.84–2.24 Å
Ti ×2 at 0.8570 0.0000 0.2013; neighbours 6 O at 1.88–2.21 Å
Ti ×2 at 0.1597 0.0000 0.8371; neighbours 6 O at 1.89–2.09 Å
Ti ×2 at 0.1421 0.5000 0.4843; neighbours 6 O at 1.88–2.12 Å
Zn ×2 at 0.6675 0.0000 0.2003; neighbours 5 O at 2.05–2.18 Å
O ×2 at 0.1415 0.0000 0.6223; neighbours 3 Ti at 1.89–1.97 Å
O ×2 at 0.0371 0.5000 0.7549; neighbours 3 Ti at 1.84–2.02 Å
O ×2 at 0.9744 0.5000 0.2855; neighbours 3 Ti at 1.88–1.97 Å
O ×2 at 0.8632 0.0000 0.4197; neighbours 3 Ti at 2.01 Å, 1 Zn at 2.18 Å
O ×2 at 0.8293 0.0000 0.6504; neighbours 3 Ti at 1.91–2.07 Å
O ×2 at 0.7102 0.5000 0.0980; neighbours 2 Zn at 2.05 Å, 3 Ti at 2.09–2.21 Å
O ×2 at 0.1704 0.0000 0.3541; neighbours 2 Zn at 2.05 Å, 3 Ti at 2.12–2.24 Å
O ×2 at 0.2801 0.5000 0.9506; neighbours 3 Ti at 1.88–1.98 Å
Volume 153.4 Å³ per formula unit, formation energy -37.60 eV per formula unit